# Crystal structure (calculated, machine-learned potential, ±0.05 eV per atom)

CeNdAl4
Space group F-43m (No. 216), 24 atoms in the conventional cell
Cell: a = 7.994 Å
Ce ×4 at 0.2500 0.7500 0.2500
Nd ×4 at 0.5000 0.5000 0.5000
Al ×16 at 0.8751 0.8751 0.1249
Volume 127.7 Å³ per formula unit, formation energy -3.39 eV per formula unit
Same arrangement of atoms: DyCo4In, EuPt4In, MgCu4In, YbScAl4